# Polymorphs of MgCuFe2H2As2O10 (computed, machine-learned potential, ±7 meV/atom)

1) P-1, 207.1 Å³ per formula unit, relative energy 0 meV/atom
   Mg: 6 O at 1.95–2.38 Å
   Fe: 5 O at 1.95–2.26 Å
   Cu: 4 O at 1.87–2.04 Å
   As: 4 O at 1.65–1.77 Å
   H: 1 O at 0.98 Å
   O: 0 to 1 As at 1.65–1.77 Å, 0 to 1 Mg at 1.95–2.38 Å, 0 to 2 Fe at 1.95–2.26 Å, 0 to 1 H at 0.98 Å, 0 to 1 Cu at 1.87–2.04 Å

2) P1, 210.6 Å³ per formula unit, relative energy 19 meV/atom
   Mg: 4 O at 1.97–2.07 Å
   Fe: 5 to 6 O at 1.83–2.24 Å
   Cu: 4 O at 1.90–1.96 Å
   As: 3 to 4 O at 1.66–1.81 Å
   H: 1 O at 0.97–0.99 Å
   O: 0 to 1 As at 1.66–1.81 Å, 0 to 2 Fe at 1.83–2.24 Å, 0 to 1 H at 0.97–0.99 Å, 0 to 1 Mg at 1.97–2.07 Å, 0 to 1 Cu at 1.90–1.96 Å

* * *

# Polymorphs of MgCuFeO2 (±3 kJ/mol)

A) R3m, 58.6 Å³ per formula unit, energy above the lowest 0.0 kJ/mol; a = 2.989 Å, c = 22.718 Å
   Mg (0.667, 0.333, 0.071): 3 O at 2.05 Å
   Fe (0.333, 0.667, 0.183): 6 O at 1.94–2.25 Å
   Cu (0.667, 0.333, 0.310): 1 O at 1.98 Å
   O (0.667, 0.333, 0.222): 3 Fe at 1.94 Å, 1 Cu at 1.98 Å
   O (0.000, 0.000, 0.119): 3 Mg at 2.05 Å, 3 Fe at 2.25 Å

B) R3m, 58.4 Å³ per formula unit, energy above the lowest 21.2 kJ/mol; a = 2.964 Å, c = 23.033 Å
   Mg (0.667, 0.333, 0.731): 3 O at 2.07 Å
   Fe (0.667, 0.333, 0.846): 6 O at 1.94–2.26 Å
   Cu (0.000, 0.000, 0.972): 1 O at 1.98 Å
   O (0.333, 0.667, 0.782): 3 Mg at 2.07 Å, 3 Fe at 2.26 Å
   O (0.000, 0.000, 0.886): 3 Fe at 1.94 Å, 1 Cu at 1.98 Å

* * *

# Polymorphs of MgCuH4O2F2 (±1.5 kcal/mol)

a) P1, 113.4 Å³ per formula unit, relative energy 29.2 kcal/mol; a = 2.873 Å, b = 6.570 Å, c = 6.664 Å, α = 66.6 °, β = 79.5 °, γ = 87.7 °
   Mg: 4 F at 1.95 Å
   Cu: 2 O at 1.93–1.95 Å, 1 F at 2.25 Å
   H: 1 O at 0.97 Å
   O: 2 H at 0.97 Å, 1 Cu at 1.93–1.95 Å
   F: 2 Mg at 1.95 Å, 0 to 1 Cu at 2.25 Å
b) P1, 100.9 Å³ per formula unit, relative energy 0.0 kcal/mol; a = 2.848 Å, b = 5.354 Å, c = 7.274 Å, α = 69.6 °, β = 82.5 °, γ = 76.5 °
   Mg: 4 F at 1.91–1.97 Å, 1 O at 2.12 Å
   Cu: 1 O at 2.11 Å
   H: 1 O at 0.97 Å
   O: 2 H at 0.97 Å, 0 to 1 Cu at 2.11 Å, 0 to 1 Mg at 2.12 Å
   F: 2 Mg at 1.91–1.97 Å

* * *

# Polymorphs of MgCuLa2O4 (±7 meV/atom)

1) Cm, 117.3 Å³ per formula unit, relative energy 121 meV/atom; a = 19.518 Å, b = 3.546 Å, c = 3.433 Å, β = 99.1 °
   La (0.671, 0.000, 0.666): 7 O at 2.36–3.08 Å
   La (0.825, 0.500, 0.308): 7 O at 2.46–2.66 Å
   Mg (0.985, 0.500, 0.499): 4 O at 2.07–2.09 Å
   Cu (0.568, 0.500, 0.073): 3 O at 1.79–2.45 Å
   O (0.924, 0.500, 0.940): 2 Mg at 2.07–2.09 Å, 2 La at 2.46–2.66 Å
   O (0.541, 0.500, 0.549): 2 Cu at 1.79 Å, 2 Mg at 2.07 Å, 2 La at 3.08 Å
   O (0.793, 0.000, 0.777): 5 La at 2.36–2.55 Å
   O (0.695, 0.500, 0.187): 1 Cu at 2.45 Å, 5 La at 2.51 Å

2) P4mm, 133.4 Å³ per formula unit, relative energy 211 meV/atom; a = 3.969 Å, c = 8.472 Å
   La (0.000, 0.000, 0.303): 8 O at 2.38–2.75 Å
   La (0.500, 0.500, 0.601): 4 O at 2.32 Å
   Mg (0.000, 0.000, 0.952): 4 O at 2.25 Å
   Cu (0.500, 0.500, 0.071): 4 O at 1.99 Å
   O (0.000, 0.500, 0.078): 2 Cu at 1.99 Å, 2 Mg at 2.25 Å, 2 La at 2.75 Å
   O (0.500, 0.000, 0.459): 4 La at 2.32–2.38 Å

3) Pmm2, 108.4 Å³ per formula unit, relative energy 57 meV/atom; a = 3.980 Å, b = 4.033 Å, c = 6.751 Å
   La (0.000, 0.500, 0.217): 8 O at 2.54–2.76 Å
   La (0.000, 0.500, 0.731): 8 O at 2.43–2.65 Å
   Mg (0.500, 0.000, 0.460): 4 O at 2.00–2.02 Å
   Cu (0.500, 0.000, 0.026): 4 O at 2.01–2.10 Å
   O (0.000, 0.000, 0.987): 2 Cu at 2.01 Å, 4 La at 2.54–2.65 Å
   O (0.500, 0.500, 0.939): 2 Cu at 2.10 Å, 4 La at 2.43–2.73 Å
   O (0.500, 0.500, 0.477): 2 Mg at 2.02 Å, 4 La at 2.63–2.66 Å
   O (0.000, 0.000, 0.495): 2 Mg at 2.00 Å, 4 La at 2.57–2.76 Å

4) Pmm2, 111.8 Å³ per formula unit, relative energy 0 meV/atom; a = 3.524 Å, b = 4.074 Å, c = 7.786 Å
   La (0.500, 0.000, 0.198): 8 O at 2.69–2.72 Å
   La (0.500, 0.000, 0.709): 6 O at 2.32–2.59 Å
   Mg (0.000, 0.500, 0.460): 5 O at 1.93–2.04 Å
   Cu (0.000, 0.500, 0.951): 3 O at 2.03 Å
   O (0.000, 0.500, 0.212): 1 Mg at 1.93 Å, 1 Cu at 2.03 Å, 4 La at 2.70 Å
   O (0.000, 0.000, 0.937): 2 Cu at 2.04 Å, 4 La at 2.50–2.69 Å
   O (0.500, 0.500, 0.567): 2 Mg at 1.95 Å, 2 La at 2.32 Å
   O (0.000, 0.000, 0.464): 2 Mg at 2.04 Å, 4 La at 2.59–2.72 Å

* * *

# Polymorphs of MgCuLaTa2ClO7

a) Pm, 186.6 Å³ per formula unit, energy above the lowest 0 meV/atom
   La: 12 O at 2.55–2.96 Å
   Mg: 3 O at 2.01–2.11 Å, 2 Cl at 2.40–2.44 Å
   Ta: 6 O at 1.78–2.20 Å
   Cu: 2 O at 1.85–2.02 Å, 2 Cl at 2.60 Å
   Cl: 2 Mg at 2.40–2.44 Å, 2 Cu at 2.60 Å
   O: 1 to 2 Ta at 1.78–2.20 Å, 0 to 2 Mg at 2.01–2.11 Å, 0 to 4 La at 2.55–2.96 Å, 0 to 1 Cu at 1.85–2.02 Å

b) Pmm2, 186.8 Å³ per formula unit, energy above the lowest 0 meV/atom
   La: 12 O at 2.55–2.94 Å
   Mg: 3 O at 2.01–2.11 Å, 2 Cl at 2.41 Å
   Ta: 6 O at 1.78–2.19 Å
   Cu: 2 O at 1.84–1.99 Å, 4 Cl at 2.85 Å
   Cl: 2 Mg at 2.41 Å, 4 Cu at 2.85 Å
   O: 1 to 2 Ta at 1.78–2.19 Å, 0 to 4 La at 2.55–2.94 Å, 0 to 2 Mg at 2.01–2.11 Å, 0 to 1 Cu at 1.84–1.99 Å

* * *

# Polymorphs of MgCuMn3O8 (±8 kJ/mol)

A) C2/m, 137.7 Å³ per formula unit, relative energy 105.6 kJ/mol; a = 10.218 Å, b = 5.693 Å, c = 5.645 Å, β = 123.0 °
   Mg: 6 O at 2.05–2.10 Å
   Mn: 6 O at 1.89–2.25 Å
   Cu: 6 O at 1.96–2.02 Å
   O: 2 to 3 Mn at 1.89–2.25 Å, 0 to 1 Mg at 2.05–2.10 Å, 0 to 1 Cu at 1.96–2.02 Å
B) C2/m, 139.5 Å³ per formula unit, relative energy 100.4 kJ/mol; a = 10.235 Å, b = 5.643 Å, c = 5.798 Å, β = 123.6 °
   Mg: 6 O at 2.06–2.14 Å
   Mn: 6 O at 1.89–2.22 Å
   Cu: 6 O at 1.96–2.03 Å
   O: 2 to 3 Mn at 1.89–2.22 Å, 0 to 1 Mg at 2.06–2.14 Å, 0 to 1 Cu at 1.96–2.03 Å
C) C2/m, 140.4 Å³ per formula unit, relative energy 7.8 kJ/mol; a = 10.128 Å, b = 5.655 Å, c = 5.873 Å, β = 123.4 °
   Mg: 6 O at 2.04–2.12 Å
   Mn: 6 O at 1.88–1.94 Å
   Cu: 6 O at 1.99–2.22 Å
   O: 2 to 3 Mn at 1.88–1.94 Å, 0 to 1 Mg at 2.04–2.12 Å, 0 to 1 Cu at 1.99–2.22 Å
D) C2/m, 140.6 Å³ per formula unit, relative energy 0.0 kJ/mol; a = 10.039 Å, b = 5.743 Å, c = 5.617 Å, β = 119.7 °
   Mg: 6 O at 2.00–2.07 Å
   Mn: 6 O at 1.88–1.93 Å
   Cu: 6 O at 1.99–2.39 Å
   O: 2 to 3 Mn at 1.88–1.93 Å, 0 to 1 Cu at 1.99–2.39 Å, 0 to 1 Mg at 2.00–2.07 Å
E) Cm, 138.3 Å³ per formula unit, relative energy 7.1 kJ/mol; a = 9.927 Å, b = 5.704 Å, c = 5.724 Å, β = 121.4 °
   Mg: 4 O at 1.92–2.03 Å
   Mn: 6 O at 1.84–1.97 Å, 2 Mn at 2.79–2.81 Å
   Cu: 6 O at 1.97–2.30 Å
   O: 2 to 3 Mn at 1.84–1.97 Å, 0 to 1 Cu at 1.97–2.30 Å, 0 to 1 Mg at 1.92–2.03 Å